Crystal structures (calculated, ±0.03 eV per atom)

### Na5Mn2C2P2O14
Space group P1 (No. 1), 50 atoms in the conventional cell
Cell: a = 8.228 Å, b = 8.320 Å, c = 8.936 Å, α = 87.35 °, β = 87.42 °, γ = 76.87 °
Na ×1 at 0.7647 0.5279 0.0572; neighbours 7 O at 2.31–2.93 Å
Na ×1 at 0.3954 0.6366 0.2448; neighbours 7 O at 2.32–3.03 Å
Na ×1 at 0.1457 0.3618 0.2445; neighbours 7 O at 2.26–2.74 Å
Na ×1 at 0.6073 0.8994 0.2605; neighbours 7 O at 2.20–2.98 Å
Na ×1 at 0.8914 0.1297 0.2459; neighbours 7 O at 2.31–2.80 Å
Na ×1 at 0.1099 0.8586 0.7493; neighbours 7 O at 2.25–2.79 Å
Na ×1 at 0.3706 0.1059 0.7622; neighbours 7 O at 2.24–2.75 Å
Na ×1 at 0.6132 0.3752 0.7445; neighbours 7 O at 2.25–2.95 Å
Na ×1 at 0.7290 0.9595 0.9312; neighbours 7 O at 2.37–2.74 Å
Na ×1 at 0.2639 0.5017 0.9195; neighbours 7 O at 2.32–2.85 Å
Mn ×1 at 0.4950 0.2730 0.3551; neighbours 6 O at 2.07–2.31 Å
Mn ×1 at 0.9897 0.7708 0.3624; neighbours 6 O at 1.88–2.43 Å
Mn ×1 at 0.5141 0.7274 0.6469; neighbours 6 O at 2.09–2.35 Å
Mn ×1 at 0.0075 0.2307 0.6458; neighbours 6 O at 1.93–2.30 Å
P ×1 at 0.2713 0.9761 0.4233; neighbours 4 O at 1.52–1.55 Å
P ×1 at 0.7880 0.4743 0.4186; neighbours 4 O at 1.50–1.57 Å
P ×1 at 0.2153 0.5218 0.5722; neighbours 4 O at 1.52–1.56 Å
P ×1 at 0.7204 0.0291 0.5875; neighbours 4 O at 1.52–1.56 Å
C ×1 at 0.0150 0.7463 0.0754; neighbours 3 O at 1.26–1.32 Å
C ×1 at 0.5151 0.2433 0.0604; neighbours 3 O at 1.27–1.29 Å
C ×1 at 0.4875 0.7470 0.9390; neighbours 3 O at 1.28 Å
C ×1 at 0.9813 0.2657 0.9251; neighbours 3 O at 1.27–1.31 Å
O ×1 at 0.5332 0.7808 0.0671; neighbours 1 C at 1.28 Å, 4 Na at 2.20–2.65 Å
O ×1 at 0.0005 0.2843 0.0625; neighbours 1 C at 1.27 Å, 3 Na at 2.26–2.47 Å
O ×1 at 0.4110 0.3632 0.1231; neighbours 1 C at 1.29 Å, 1 Mn at 2.26 Å, 3 Na at 2.34–2.54 Å
O ×1 at 0.9120 0.8516 0.1611; neighbours 1 C at 1.32 Å, 1 Mn at 1.97 Å, 3 Na at 2.44–2.61 Å
O ×1 at 0.1382 0.6503 0.1388; neighbours 1 C at 1.28 Å, 3 Na at 2.33–2.53 Å, 1 Mn at 2.43 Å
O ×1 at 0.6250 0.1478 0.1430; neighbours 1 C at 1.29 Å, 1 Mn at 2.31 Å, 3 Na at 2.31–2.51 Å
O ×1 at 0.1267 0.9297 0.3416; neighbours 1 P at 1.55 Å, 1 Mn at 1.92 Å, 2 Na at 2.41–3.03 Å
O ×1 at 0.6690 0.4300 0.3090; neighbours 1 P at 1.53 Å, 1 Mn at 2.16 Å, 3 Na at 2.51–2.80 Å
O ×1 at 0.3291 0.1119 0.3303; neighbours 1 P at 1.52 Å, 1 Mn at 2.14 Å, 2 Na at 2.39–2.63 Å
O ×1 at 0.8726 0.5995 0.3299; neighbours 1 P at 1.55 Å, 1 Mn at 1.93 Å, 3 Na at 2.74–2.98 Å
O ×1 at 0.4162 0.8223 0.4359; neighbours 1 P at 1.54 Å, 1 Mn at 2.13 Å, 2 Na at 2.34–2.39 Å
O ×1 at 0.2912 0.4668 0.4193; neighbours 1 P at 1.52 Å, 1 Mn at 2.12 Å, 2 Na at 2.32 Å
O ×1 at 0.7829 0.9583 0.4345; neighbours 1 P at 1.53 Å, 1 Mn at 2.13 Å, 2 Na at 2.31–2.43 Å
O ×1 at 0.9278 0.3147 0.4512; neighbours 1 P at 1.57 Å, 1 Mn at 1.93 Å, 2 Na at 2.52–2.60 Å
O ×1 at 0.0719 0.6780 0.5481; neighbours 1 P at 1.56 Å, 1 Mn at 1.88 Å, 1 Na at 2.47 Å
O ×1 at 0.2102 0.0330 0.5810; neighbours 1 P at 1.53 Å, 1 Mn at 2.14 Å, 2 Na at 2.30–2.32 Å
O ×1 at 0.7052 0.5393 0.5640; neighbours 1 P at 1.50 Å, 1 Mn at 2.09 Å, 1 Na at 2.28 Å
O ×1 at 0.5840 0.1874 0.5640; neighbours 1 P at 1.54 Å, 1 Mn at 2.07 Å, 2 Na at 2.35–2.61 Å
O ×1 at 0.1496 0.3838 0.6589; neighbours 1 P at 1.54 Å, 1 Mn at 1.93 Å, 2 Na at 2.75–2.85 Å
O ×1 at 0.3386 0.5685 0.6749; neighbours 1 P at 1.52 Å, 1 Mn at 2.17 Å, 3 Na at 2.32–2.79 Å
O ×1 at 0.6497 0.9078 0.6897; neighbours 1 P at 1.52 Å, 1 Mn at 2.12 Å, 2 Na at 2.37–2.58 Å
O ×1 at 0.8649 0.0721 0.6727; neighbours 1 P at 1.56 Å, 1 Mn at 1.96 Å, 3 Na at 2.47–2.95 Å
O ×1 at 0.3739 0.8449 0.8644; neighbours 1 C at 1.28 Å, 2 Na at 2.31–2.42 Å, 1 Mn at 2.35 Å
O ×1 at 0.8624 0.3545 0.8519; neighbours 1 C at 1.27 Å, 2 Na at 2.27–2.38 Å, 1 Mn at 2.30 Å
O ×1 at 0.0865 0.1548 0.8475; neighbours 1 C at 1.31 Å, 1 Mn at 1.97 Å, 2 Na at 2.38–2.62 Å
O ×1 at 0.5631 0.6104 0.8799; neighbours 1 C at 1.29 Å, 1 Mn at 2.27 Å, 3 Na at 2.30–2.81 Å
O ×1 at 0.9835 0.7404 0.9394; neighbours 1 C at 1.26 Å, 4 Na at 2.25–2.93 Å
O ×1 at 0.5104 0.2196 0.9214; neighbours 1 C at 1.27 Å, 4 Na at 2.24–2.73 Å
Volume 297.4 Å³ per formula unit, formation energy -56.02 eV per formula unit

### Na3Mn2C2P2O14
Space group P-1 (No. 2), 46 atoms in the conventional cell
Cell: a = 6.220 Å, b = 8.936 Å, c = 10.271 Å, α = 90.28 °, β = 90.67 °, γ = 91.23 °
Na ×2 at 0.9404 0.7761 0.3889; neighbours 7 O at 2.24–3.01 Å
Na ×2 at 0.0101 0.7654 0.8911; neighbours 7 O at 2.20–3.01 Å
Na ×2 at 0.5256 0.7739 0.9118; neighbours 6 O at 2.21–2.81 Å
Mn ×2 at 0.2543 0.6496 0.1309; neighbours 6 O at 1.90–2.19 Å
Mn ×2 at 0.2562 0.6549 0.6019; neighbours 6 O at 1.88–1.93 Å, 1 C at 2.36 Å
P ×2 at 0.7490 0.5609 0.1521; neighbours 4 O at 1.51–1.56 Å
P ×2 at 0.7574 0.5730 0.6378; neighbours 4 O at 1.53–1.54 Å
C ×2 at 0.2343 0.9243 0.1596; neighbours 3 O at 1.25–1.34 Å
C ×2 at 0.2720 0.9117 0.6554; neighbours 3 O at 1.21–1.34 Å, 1 Mn at 2.36 Å
O ×2 at 0.7299 0.9580 0.3141; neighbours 1 C at 1.21 Å, 1 Na at 2.24 Å
O ×2 at 0.7724 0.9365 0.8450; neighbours 1 C at 1.25 Å, 2 Na at 2.20 Å
O ×2 at 0.2585 0.8452 0.0499; neighbours 1 C at 1.34 Å, 1 Mn at 1.94 Å, 2 Na at 2.30–2.33 Å
O ×2 at 0.2584 0.8540 0.5375; neighbours 1 C at 1.31 Å, 1 Mn at 1.90 Å, 1 Na at 2.57 Å
O ×2 at 0.2202 0.8429 0.2598; neighbours 1 C at 1.27 Å, 1 Mn at 2.19 Å, 1 Na at 2.27 Å
O ×2 at 0.2843 0.7981 0.7394; neighbours 1 C at 1.34 Å, 1 Mn at 1.90 Å, 2 Na at 2.32–2.34 Å
O ×2 at 0.9467 0.6554 0.1144; neighbours 1 P at 1.53 Å, 1 Mn at 1.92 Å, 2 Na at 2.53–3.01 Å
O ×2 at 0.5595 0.6631 0.1267; neighbours 1 P at 1.53 Å, 1 Mn at 1.90 Å, 1 Na at 2.43 Å
O ×2 at 0.9485 0.6802 0.6088; neighbours 1 P at 1.54 Å, 1 Mn at 1.93 Å, 2 Na at 2.42–3.01 Å
O ×2 at 0.5578 0.6520 0.5879; neighbours 1 P at 1.53 Å, 1 Mn at 1.88 Å
O ×2 at 0.7634 0.5248 0.3003; neighbours 1 P at 1.56 Å, 1 Mn at 1.90 Å, 1 Na at 2.63 Å
O ×2 at 0.2137 0.5776 0.4306; neighbours 1 P at 1.53 Å, 1 Mn at 1.90 Å, 1 Na at 2.52 Å
O ×2 at 0.7491 0.5461 0.7861; neighbours 1 P at 1.54 Å, 1 Mn at 1.95 Å, 2 Na at 2.73–2.81 Å
O ×2 at 0.2664 0.5822 0.9270; neighbours 1 P at 1.51 Å, 1 Mn at 2.18 Å, 2 Na at 2.33 Å
Volume 285.4 Å³ per formula unit, formation energy -48.27 eV per formula unit

### Na3Mn2C2P2O14
Space group P2_1 (No. 4), 46 atoms in the conventional cell
Cell: a = 8.994 Å, b = 6.260 Å, c = 10.259 Å, β = 90.19 °
Na ×2 at 0.7314 0.0177 0.1386; neighbours 7 O at 2.18–3.03 Å
Na ×2 at 0.7359 0.5001 0.1286; neighbours 7 O at 2.18–2.79 Å
Na ×2 at 0.7273 0.4487 0.6507; neighbours 6 O at 2.26–2.65 Å
Mn ×2 at 0.8456 0.7557 0.8608; neighbours 6 O at 1.91–2.20 Å
Mn ×2 at 0.8555 0.7511 0.3633; neighbours 6 O at 1.89–1.98 Å, 1 C at 2.37 Å
P ×2 at 0.9282 0.2550 0.8974; neighbours 4 O at 1.51–1.55 Å
P ×2 at 0.9360 0.2442 0.3947; neighbours 4 O at 1.50–1.56 Å
C ×2 at 0.5754 0.7580 0.8968; neighbours 3 O at 1.24–1.32 Å
C ×2 at 0.5973 0.7488 0.4073; neighbours 3 O at 1.20–1.33 Å, 1 Mn at 2.37 Å
O ×2 at 0.5624 0.2603 0.1023; neighbours 1 C at 1.24 Å, 2 Na at 2.18 Å
O ×2 at 0.5334 0.2624 0.5685; neighbours 1 C at 1.20 Å, 1 Na at 2.26 Å
O ×2 at 0.6506 0.7465 0.7872; neighbours 1 C at 1.32 Å, 1 Mn at 1.91 Å, 1 Na at 2.43 Å
O ×2 at 0.6587 0.7508 0.2898; neighbours 1 C at 1.33 Å, 1 Mn at 1.92 Å, 2 Na at 2.37 Å
O ×2 at 0.6592 0.7659 0.9988; neighbours 1 C at 1.29 Å, 1 Mn at 2.20 Å, 2 Na at 2.23 Å
O ×2 at 0.7067 0.7320 0.4933; neighbours 1 C at 1.32 Å, 1 Mn at 1.90 Å, 1 Na at 2.41 Å
O ×2 at 0.8387 0.0600 0.8601; neighbours 1 P at 1.51 Å, 1 Mn at 1.91 Å, 1 Na at 3.03 Å
O ×2 at 0.8280 0.4463 0.8712; neighbours 1 P at 1.52 Å, 1 Mn at 1.95 Å, 2 Na at 2.43–2.79 Å
O ×2 at 0.8302 0.0548 0.3644; neighbours 1 P at 1.55 Å, 1 Mn at 1.92 Å, 1 Na at 2.49 Å
O ×2 at 0.8503 0.4445 0.3480; neighbours 1 P at 1.55 Å, 1 Mn at 1.93 Å, 1 Na at 2.50 Å
O ×2 at 0.9661 0.2508 0.0449; neighbours 1 P at 1.55 Å, 1 Mn at 1.95 Å, 2 Na at 2.73 Å
O ×2 at 0.9250 0.7678 0.1807; neighbours 1 P at 1.55 Å, 1 Mn at 1.98 Å, 2 Na at 2.38–2.45 Å
O ×2 at 0.9619 0.2610 0.5444; neighbours 1 P at 1.56 Å, 1 Mn at 1.89 Å, 1 Na at 2.65 Å
O ×2 at 0.9193 0.7156 0.6745; neighbours 1 P at 1.50 Å, 1 Mn at 2.04 Å, 1 Na at 2.41 Å
Volume 288.8 Å³ per formula unit, formation energy -48.18 eV per formula unit

### Na5Mn2C2P2O14
Space group P1 (No. 1), 50 atoms in the conventional cell
Cell: a = 6.572 Å, b = 8.886 Å, c = 10.200 Å, α = 89.82 °, β = 89.96 °, γ = 86.89 °
Na ×1 at 0.7729 0.0688 0.3816; neighbours 7 O at 2.43–2.67 Å
Na ×1 at 0.0103 0.2539 0.6313; neighbours 7 O at 2.31–2.80 Å
Na ×1 at 0.5169 0.2492 0.6371; neighbours 7 O at 2.32–2.64 Å
Na ×1 at 0.0110 0.2475 0.1186; neighbours 7 O at 2.32–2.63 Å
Na ×1 at 0.5186 0.2436 0.1056; neighbours 7 O at 2.30–3.04 Å
Na ×1 at 0.4824 0.7478 0.8711; neighbours 7 O at 2.21–2.64 Å
Na ×1 at 0.9852 0.7584 0.8828; neighbours 7 O at 2.23–2.94 Å
Na ×1 at 0.0068 0.7346 0.3773; neighbours 7 O at 2.17–2.76 Å
Na ×1 at 0.2409 0.9201 0.6114; neighbours 6 O at 2.31–2.61 Å
Na ×1 at 0.2491 0.9195 0.1307; neighbours 6 O at 2.36–2.82 Å
Mn ×1 at 0.2521 0.3618 0.8873; neighbours 6 O at 2.07–2.33 Å
Mn ×1 at 0.2748 0.3613 0.3911; neighbours 6 O at 2.05–2.36 Å
Mn ×1 at 0.7338 0.6507 0.6030; neighbours 6 O at 1.92–2.29 Å
Mn ×1 at 0.7300 0.6493 0.1147; neighbours 6 O at 1.91–2.21 Å
P ×1 at 0.7524 0.4268 0.8479; neighbours 4 O at 1.51–1.58 Å
P ×1 at 0.7650 0.4162 0.3480; neighbours 4 O at 1.52–1.58 Å
P ×1 at 0.2413 0.5890 0.6546; neighbours 4 O at 1.53–1.55 Å
P ×1 at 0.2437 0.5818 0.1500; neighbours 4 O at 1.52–1.55 Å
C ×1 at 0.2522 0.0618 0.8670; neighbours 3 O at 1.27 Å
C ×1 at 0.2419 0.0702 0.3686; neighbours 3 O at 1.27–1.30 Å
C ×1 at 0.7501 0.9284 0.6325; neighbours 3 O at 1.26–1.32 Å
C ×1 at 0.7467 0.9247 0.1435; neighbours 3 O at 1.26–1.32 Å
O ×1 at 0.7810 0.0663 0.6202; neighbours 1 C at 1.26 Å, 3 Na at 2.31–2.43 Å
O ×1 at 0.7763 0.0632 0.1431; neighbours 1 C at 1.26 Å, 3 Na at 2.30–2.43 Å
O ×1 at 0.2639 0.1223 0.9811; neighbours 1 C at 1.29 Å, 1 Mn at 2.33 Å, 3 Na at 2.36–2.40 Å
O ×1 at 0.2764 0.1307 0.4813; neighbours 1 C at 1.30 Å, 1 Mn at 2.24 Å, 3 Na at 2.31–2.53 Å
O ×1 at 0.2641 0.1463 0.7647; neighbours 1 C at 1.29 Å, 1 Mn at 2.29 Å, 3 Na at 2.32–2.56 Å
O ×1 at 0.2942 0.1394 0.2636; neighbours 1 C at 1.29 Å, 1 Mn at 2.36 Å, 3 Na at 2.40–2.53 Å
O ×1 at 0.9423 0.3303 0.8817; neighbours 1 P at 1.51 Å, 1 Mn at 2.07 Å, 2 Na at 2.56–2.68 Å
O ×1 at 0.5666 0.3374 0.8753; neighbours 1 P at 1.52 Å, 1 Mn at 2.07 Å, 2 Na at 2.51–2.58 Å
O ×1 at 0.9606 0.3165 0.3634; neighbours 1 P at 1.53 Å, 1 Mn at 2.14 Å, 3 Na at 2.59–2.80 Å
O ×1 at 0.5913 0.3207 0.3913; neighbours 1 P at 1.52 Å, 1 Mn at 2.09 Å, 3 Na at 2.48–3.04 Å
O ×1 at 0.7567 0.4622 0.6958; neighbours 1 P at 1.58 Å, 1 Mn at 1.92 Å, 2 Na at 2.51–2.60 Å
O ×1 at 0.2556 0.4320 0.5928; neighbours 1 P at 1.53 Å, 1 Mn at 2.16 Å, 2 Na at 2.34 Å
O ×1 at 0.7396 0.4556 0.1975; neighbours 1 P at 1.58 Å, 1 Mn at 1.91 Å, 2 Na at 2.62 Å
O ×1 at 0.2522 0.4257 0.0872; neighbours 1 P at 1.53 Å, 1 Mn at 2.12 Å, 2 Na at 2.32 Å
O ×1 at 0.7442 0.5783 0.9197; neighbours 1 P at 1.53 Å, 1 Mn at 2.09 Å, 2 Na at 2.28–2.34 Å
O ×1 at 0.2281 0.5758 0.8044; neighbours 1 P at 1.53 Å, 1 Mn at 2.08 Å, 2 Na at 2.35–2.42 Å
O ×1 at 0.7709 0.5639 0.4221; neighbours 1 P at 1.52 Å, 1 Mn at 2.01 Å, 1 Na at 2.27 Å
O ×1 at 0.2529 0.5665 0.2986; neighbours 1 P at 1.52 Å, 1 Mn at 2.05 Å, 1 Na at 2.29 Å
O ×1 at 0.4294 0.6799 0.6226; neighbours 1 P at 1.55 Å, 1 Mn at 2.01 Å, 2 Na at 2.41–2.64 Å
O ×1 at 0.0523 0.6833 0.6053; neighbours 1 P at 1.54 Å, 1 Mn at 2.13 Å, 3 Na at 2.38–2.94 Å
O ×1 at 0.4210 0.6756 0.1003; neighbours 1 P at 1.55 Å, 1 Mn at 2.04 Å, 2 Na at 2.41–2.46 Å
O ×1 at 0.0453 0.6750 0.1124; neighbours 1 P at 1.55 Å, 1 Mn at 2.10 Å, 3 Na at 2.48–2.76 Å
O ×1 at 0.7384 0.8547 0.7391; neighbours 1 C at 1.27 Å, 1 Mn at 2.29 Å, 2 Na at 2.31–2.39 Å
O ×1 at 0.7343 0.8453 0.2474; neighbours 1 C at 1.28 Å, 1 Mn at 2.21 Å, 2 Na at 2.39–2.44 Å
O ×1 at 0.7283 0.8479 0.5254; neighbours 1 C at 1.32 Å, 1 Mn at 1.92 Å, 2 Na at 2.48–2.54 Å
O ×1 at 0.7263 0.8482 0.0343; neighbours 1 C at 1.32 Å, 1 Mn at 1.94 Å, 2 Na at 2.40–2.51 Å
O ×1 at 0.2292 0.9211 0.8548; neighbours 1 C at 1.27 Å, 4 Na at 2.21–2.82 Å
O ×1 at 0.1525 0.9474 0.3623; neighbours 1 C at 1.27 Å, 4 Na at 2.17–2.67 Å
Volume 297.4 Å³ per formula unit, formation energy -55.91 eV per formula unit

### Na6Mn2C4SO16
Space group Fd-3 (No. 203), 232 atoms in the conventional cell, origin choice 2
Cell: a = 13.932 Å
Na ×48 at 0.3750 0.3750 0.1606; neighbours 6 O at 2.36–2.45 Å
Mn ×16 at 0.5000 0.2500 0.7500; neighbours 6 O at 2.17 Å
C ×32 at 0.2791 0.4709 0.9709; neighbours 3 O at 1.28 Å
S ×8 at 0.3750 0.3750 0.3750; neighbours 4 O at 1.48 Å
O ×96 at 0.2811 0.1518 0.2314; neighbours 1 C at 1.28 Å, 1 Mn at 2.17 Å, 2 Na at 2.36–2.39 Å
O ×32 at 0.8137 0.8137 0.4363; neighbours 1 S at 1.48 Å, 3 Na at 2.45 Å
Volume 338.1 Å³ per formula unit, formation energy -57.28 eV per formula unit
Same arrangement of atoms: Li6Sn2B4SO16, Li6Fe2C4SO16, Na6Co2C4SO16

### Na4Mn2C4SO16
Space group F222 (No. 22), 216 atoms in the conventional cell
Cell: a = 13.353 Å, b = 13.535 Å, c = 14.288 Å
Na ×8 at 0.2146 0.0000 0.5000; neighbours 6 O at 2.33–2.50 Å
Na ×8 at 0.4563 0.2500 0.2500; neighbours 6 O at 2.23–2.48 Å
Na ×8 at 0.0000 0.7164 0.0000; neighbours 6 O at 2.39–2.48 Å
Na ×8 at 0.0000 0.0000 0.2915; neighbours 6 O at 2.39–2.45 Å
Mn ×16 at 0.6266 0.1238 0.3748; neighbours 6 O at 1.92–2.20 Å
C ×16 at 0.4118 0.0862 0.4093; neighbours 3 O at 1.25–1.31 Å
C ×16 at 0.1595 0.8370 0.3407; neighbours 3 O at 1.27–1.29 Å
S ×4 at 0.0000 0.5000 0.0000; neighbours 4 O at 1.48 Å
S ×4 at 0.2500 0.2500 0.2500; neighbours 4 O at 1.48 Å
O ×16 at 0.1473 0.7629 0.3963; neighbours 1 C at 1.29 Å, 1 Mn at 1.93 Å, 1 Na at 2.48 Å
O ×16 at 0.3560 0.0988 0.4785; neighbours 1 C at 1.25 Å, 1 Mn at 2.14 Å, 1 Na at 2.33 Å
O ×16 at 0.9009 0.9864 0.1481; neighbours 1 C at 1.29 Å, 1 Mn at 1.92 Å, 1 Na at 2.45 Å
O ×16 at 0.4367 0.0632 0.0598; neighbours 1 S at 1.48 Å, 3 Na at 2.35–2.44 Å
O ×16 at 0.9841 0.8508 0.1077; neighbours 1 C at 1.31 Å, 1 Mn at 1.95 Å, 2 Na at 2.39–2.48 Å
O ×16 at 0.0979 0.8536 0.2750; neighbours 1 C at 1.27 Å, 1 Mn at 2.20 Å, 2 Na at 2.38 Å
O ×16 at 0.1847 0.1873 0.3092; neighbours 1 S at 1.48 Å, 1 Na at 2.23 Å
O ×16 at 0.2322 0.6023 0.1444; neighbours 1 C at 1.29 Å, 1 Mn at 1.93 Å, 1 Na at 2.50 Å
Volume 322.8 Å³ per formula unit, formation energy -48.38 eV per formula unit